Polymorphs of NiPtAl2 (calculated, ±0.6 kcal/mol)

a) P4/mmm, 52.7 Å³ per formula unit, relative energy 0.2 kcal/mol; a = 4.067 Å, c = 3.185 Å
   Al (0.000, 0.500, 0.500): 4 Ni at 2.58 Å, 4 Pt at 2.58 Å, 4 Al at 2.88 Å
   Ni (0.500, 0.500, 0.000): 8 Al at 2.58 Å, 4 Pt at 2.88 Å
   Pt (0.000, 0.000, 0.000): 8 Al at 2.58 Å, 4 Ni at 2.88 Å, 2 Pt at 3.18 Å

b) I-4m2, 52.6 Å³ per formula unit, relative energy 1.2 kcal/mol; a = 3.612 Å, c = 8.068 Å
   Al (0.000, 0.000, 0.000): 4 Pt at 2.55 Å, 4 Al at 2.71 Å, 4 Ni at 2.71 Å
   Al (0.500, 0.000, 0.750): 4 Ni at 2.55 Å, 4 Al at 2.71 Å, 4 Pt at 2.71 Å
   Ni (0.000, 0.500, 0.750): 8 Al at 2.55–2.71 Å, 4 Pt at 2.71 Å
   Pt (0.500, 0.500, 0.000): 8 Al at 2.55–2.71 Å, 4 Ni at 2.71 Å

c) P4/mmm, 52.2 Å³ per formula unit, relative energy 0.0 kcal/mol; a = 2.970 Å, c = 5.913 Å
   Al (0.500, 0.500, 0.232): 4 Ni at 2.51 Å, 4 Pt at 2.63 Å, 5 Al at 2.75–2.97 Å
   Ni (0.000, 0.000, 0.000): 8 Al at 2.51 Å, 2 Pt at 2.96 Å, 4 Ni at 2.97 Å
   Pt (0.000, 0.000, 0.500): 8 Al at 2.63 Å, 2 Ni at 2.96 Å, 4 Pt at 2.97 Å

Polymorphs of NiRe2O6 (±6 kJ/mol)

A) P4_2/mnm, 92.1 Å³ per formula unit, energy above the lowest 10.6 kJ/mol
   Re: 6 O at 1.92–2.01 Å, 1 Re at 2.60 Å
   Ni: 6 O at 1.87–2.02 Å
   O: 1 Ni at 1.87–2.02 Å, 2 Re at 1.92–2.01 Å

B) P-1, 93.8 Å³ per formula unit, energy above the lowest 0.0 kJ/mol
   Re: 6 O at 1.82–2.06 Å, 0 to 1 Re at 2.53–2.62 Å
   Ni: 6 O at 1.97–2.04 Å
   O: 1 to 3 Re at 1.82–2.06 Å, 0 to 2 Ni at 1.97–2.04 Å

Polymorphs of NiS (±1.3 kJ/mol)

1) R3m, 27.7 Å³ per formula unit, energy above the lowest 0.0 kJ/mol
   Ni: 5 S at 2.26–2.35 Å
   S: 5 Ni at 2.26–2.35 Å
2) P6_3/mmc, 26.9 Å³ per formula unit, energy above the lowest 7.3 kJ/mol
   Ni: 6 S at 2.38 Å
   S: 6 Ni at 2.38 Å